## Relaxed crystal structures (calculated, ±0.03 eV/atom)

### LiCoLa4O8
Space group Cmmm (No. 65), 28 atoms in the conventional cell
Cell: a = 5.273 Å, b = 12.913 Å, c = 5.277 Å
Li ×2 at 0.0000 0.5000 0.5000; neighbours 6 O at 1.90–2.32 Å
La ×4 at 0.0000 0.3635 0.0000; neighbours 9 O at 2.41–2.70 Å
La ×4 at 0.0000 0.1372 0.5000; neighbours 9 O at 2.36–2.69 Å
Co ×2 at 0.5000 0.5000 0.0000; neighbours 6 O at 1.83–2.29 Å
O ×4 at 0.5000 0.1798 0.5000; neighbours 1 Li at 2.32 Å, 5 La at 2.36–2.70 Å
O ×4 at 0.5000 0.3229 0.0000; neighbours 1 Co at 2.29 Å, 5 La at 2.41–2.69 Å
O ×8 at 0.7536 0.0000 0.7551; neighbours 1 Co at 1.83 Å, 1 Li at 1.90 Å, 4 La at 2.56 Å
Volume 179.7 Å³ per formula unit, formation energy −3.161 eV/atom

### LiSrCo4La15O32
Space group P1 (No. 1), 53 atoms in the conventional cell
Cell: a = 8.713 Å, b = 8.732 Å, c = 10.506 Å, α = 107.80 °, β = 107.73 °, γ = 94.29 °
Sr ×1 at 0.8899 0.6118 0.1240; neighbours 9 O at 2.55–2.95 Å
Li ×1 at 0.0089 0.9886 0.2484; neighbours 6 O at 1.90–2.44 Å
La ×1 at 0.3926 0.1238 0.8797; neighbours 9 O at 2.44–3.02 Å
La ×1 at 0.1148 0.3829 0.3744; neighbours 9 O at 2.42–2.90 Å
La ×1 at 0.1101 0.3784 0.8729; neighbours 9 O at 2.49–2.94 Å
La ×1 at 0.3901 0.1210 0.3775; neighbours 9 O at 2.41–2.73 Å
La ×1 at 0.1332 0.8658 0.9923; neighbours 9 O at 2.29–2.78 Å
La ×1 at 0.6378 0.3638 0.2517; neighbours 9 O at 2.33–2.72 Å
La ×1 at 0.6342 0.3702 0.7539; neighbours 9 O at 2.30–2.76 Å
La ×1 at 0.1344 0.8631 0.5036; neighbours 9 O at 2.28–2.72 Å
La ×1 at 0.8631 0.1352 0.5028; neighbours 9 O at 2.28–2.71 Å
La ×1 at 0.3617 0.6405 0.2503; neighbours 9 O at 2.33–2.69 Å
La ×1 at 0.3649 0.6316 0.7524; neighbours 9 O at 2.30–2.78 Å
La ×1 at 0.8651 0.1327 0.9928; neighbours 9 O at 2.29–2.77 Å
La ×1 at 0.8836 0.6113 0.6241; neighbours 9 O at 2.52–2.69 Å
La ×1 at 0.6035 0.8742 0.6193; neighbours 9 O at 2.46–3.03 Å
La ×1 at 0.6135 0.8805 0.1227; neighbours 9 O at 2.48–2.79 Å
Co ×1 at 0.2521 0.2527 0.1254; neighbours 6 O at 1.80–2.05 Å
Co ×1 at 0.2489 0.2487 0.6259; neighbours 6 O at 1.81–2.04 Å
Co ×1 at 0.7514 0.7473 0.3735; neighbours 6 O at 1.75–2.29 Å
Co ×1 at 0.7488 0.7502 0.8744; neighbours 6 O at 1.81–2.04 Å
O ×1 at 0.1343 0.1291 0.9406; neighbours 1 Co at 1.82 Å, 4 La at 2.49–2.57 Å
O ×1 at 0.1304 0.1279 0.1867; neighbours 1 Co at 1.84 Å, 1 Li at 1.93 Å, 4 La at 2.53–2.59 Å
O ×1 at 0.1288 0.1268 0.4406; neighbours 1 Co at 1.83 Å, 1 Li at 1.91 Å, 4 La at 2.54–2.59 Å
O ×1 at 0.1312 0.1262 0.6882; neighbours 1 Co at 1.82 Å, 4 La at 2.51–2.57 Å
O ×1 at 0.4121 0.0933 0.6284; neighbours 1 Co at 2.04 Å, 5 La at 2.63–2.71 Å
O ×1 at 0.0931 0.4057 0.1231; neighbours 1 Co at 1.99 Å, 4 La at 2.62–2.68 Å, 1 Sr at 2.62 Å
O ×1 at 0.0882 0.4037 0.6259; neighbours 1 Co at 2.02 Å, 5 La at 2.62–2.69 Å
O ×1 at 0.4158 0.0954 0.1261; neighbours 1 Co at 2.05 Å, 5 La at 2.62–2.74 Å
O ×1 at 0.3696 0.3738 0.3088; neighbours 1 Co at 1.81 Å, 4 La at 2.52–2.58 Å
O ×1 at 0.3693 0.3741 0.0634; neighbours 1 Co at 1.80 Å, 4 La at 2.50–2.59 Å
O ×1 at 0.3676 0.3715 0.5640; neighbours 1 Co at 1.82 Å, 4 La at 2.51–2.56 Å
O ×1 at 0.3662 0.3706 0.8094; neighbours 1 Co at 1.81 Å, 4 La at 2.49–2.57 Å
O ×1 at 0.3283 0.7012 0.5052; neighbours 5 La at 2.28–2.90 Å
O ×1 at 0.8286 0.2054 0.7591; neighbours 5 La at 2.30–3.03 Å
O ×1 at 0.3263 0.7015 0.0078; neighbours 5 La at 2.29–2.94 Å
O ×1 at 0.8234 0.1849 0.2533; neighbours 5 La at 2.33–2.79 Å, 1 Li at 2.44 Å
O ×1 at 0.6673 0.2916 0.9907; neighbours 4 La at 2.29–2.72 Å, 1 Sr at 2.95 Å
O ×1 at 0.1823 0.8248 0.2528; neighbours 1 Li at 2.16 Å, 4 La at 2.33–2.78 Å, 1 Sr at 2.73 Å
O ×1 at 0.1686 0.7931 0.7397; neighbours 5 La at 2.30–3.02 Å
O ×1 at 0.6862 0.3150 0.4983; neighbours 5 La at 2.28–2.76 Å
O ×1 at 0.6295 0.6280 0.4372; neighbours 1 Co at 1.83 Å, 4 La at 2.48–2.59 Å
O ×1 at 0.6284 0.6276 0.6918; neighbours 1 Co at 1.81 Å, 4 La at 2.50–2.56 Å
O ×1 at 0.6306 0.6327 0.1977; neighbours 1 Co at 1.75 Å, 3 La at 2.52–2.58 Å, 1 Sr at 2.60 Å
O ×1 at 0.6307 0.6308 0.9387; neighbours 1 Co at 1.82 Å, 3 La at 2.48–2.54 Å, 1 Sr at 2.55 Å
O ×1 at 0.9287 0.5749 0.3833; neighbours 1 Co at 2.24 Å, 4 La at 2.42–2.71 Å, 1 Sr at 2.76 Å
O ×1 at 0.9114 0.5936 0.8712; neighbours 1 Co at 2.04 Å, 4 La at 2.59–2.68 Å, 1 Sr at 2.68 Å
O ×1 at 0.5846 0.9057 0.8721; neighbours 1 Co at 2.04 Å, 5 La at 2.63–2.71 Å
O ×1 at 0.5717 0.9262 0.3751; neighbours 1 Co at 2.29 Å, 5 La at 2.41–2.70 Å
O ×1 at 0.8611 0.8680 0.5529; neighbours 1 Co at 1.77 Å, 4 La at 2.54–2.59 Å
O ×1 at 0.8701 0.8747 0.3126; neighbours 1 Co at 1.84 Å, 1 Li at 1.91 Å, 3 La at 2.52–2.58 Å, 1 Sr at 2.59 Å
O ×1 at 0.8626 0.8701 0.8060; neighbours 1 Co at 1.83 Å, 4 La at 2.51–2.58 Å
O ×1 at 0.8703 0.8780 0.0571; neighbours 1 Co at 1.82 Å, 1 Li at 1.90 Å, 3 La at 2.51–2.58 Å, 1 Sr at 2.63 Å
Volume 712.3 Å³ per formula unit, formation energy −3.061 eV/atom